Relaxed crystal structure (computed, ±0.03 eV per atom)

Li2CuV3O8
Space group P2_12_12_1 (No. 19), 56 atoms in the conventional cell
Cell: a = 8.155 Å, b = 8.261 Å, c = 8.336 Å
Li ×4 at 0.3732 0.8713 0.1244; neighbours 6 O at 2.07–2.13 Å
Li ×4 at 0.2517 0.2484 0.2423; neighbours 4 O at 1.93–1.99 Å
V ×4 at 0.1401 0.6236 0.1392; neighbours 6 O at 1.78–2.07 Å, 2 V at 2.80 Å
V ×4 at 0.8581 0.3926 0.1193; neighbours 6 O at 1.75–2.11 Å
V ×4 at 0.6278 0.1003 0.1129; neighbours 6 O at 1.74–2.14 Å, 2 V at 2.80 Å
Cu ×4 at 0.0120 0.9939 0.0009; neighbours 4 O at 1.95–2.01 Å
O ×4 at 0.6264 0.8893 0.1043; neighbours 2 V at 1.74–2.04 Å, 2 Li at 1.99–2.08 Å
O ×4 at 0.3943 0.1271 0.0983; neighbours 2 V at 1.85–1.92 Å, 2 Li at 1.95–2.13 Å
O ×4 at 0.1122 0.3861 0.1153; neighbours 3 V at 1.91–2.07 Å, 1 Li at 1.93 Å
O ×4 at 0.8876 0.6017 0.1299; neighbours 2 V at 1.75–2.07 Å, 2 Li at 1.97–2.13 Å
O ×4 at 0.6467 0.3581 0.1244; neighbours 2 V at 1.75–2.14 Å, 1 Cu at 1.95 Å, 1 Li at 2.10 Å
O ×4 at 0.8646 0.1375 0.1312; neighbours 3 V at 1.92–2.11 Å, 1 Cu at 2.01 Å
O ×4 at 0.1201 0.8509 0.1552; neighbours 2 V at 1.89–1.92 Å, 1 Cu at 1.96 Å, 1 Li at 2.09 Å
O ×4 at 0.3581 0.6219 0.1471; neighbours 2 V at 1.78–2.01 Å, 1 Cu at 2.00 Å, 1 Li at 2.07 Å
Volume 140.4 Å³ per formula unit, formation energy -31.43 eV per formula unit